Isostructural J3NS3, J = La, Ce, Pr and Nd, Pnma (No. 62) (computed, machine-learned potential, ±3 kJ/mol per atom)

compound  a (Å)   b (Å)  c (Å)   J–N distance (Å)  formation energy (kJ/mol)
La3NS3    12.101  4.149  13.145  2.33              -1529
Ce3NS3    12.028  4.065  12.963  2.30              -1533
Pr3NS3    11.944  4.038  12.859  2.28              -1513
Nd3NS3    11.937  3.998  12.818  2.26              -1513


Isostructural A3Ni13B2, A = Sm, Tb, Dy, Ho, Er and Tm, P6/mmm (No. 191) (±0.05 eV per atom)

compound: Sm3Ni13B2, Tb3Ni13B2, Dy3Ni13B2, Ho3Ni13B2, Er3Ni13B2, Tm3Ni13B2
a (Å): 4.968, 4.933, 4.920, 4.911, 4.901, 4.893
c (Å): 10.884, 10.872, 10.870, 10.863, 10.856, 10.850
A–B distance (Å): 2.87, 2.85, 2.84, 2.84, 2.83, 2.83
formation energy from the elements (eV per formula unit): -7.07, -7.39, -7.50, -7.55, -7.58, -7.56


Isostructural A3Ni6Si2, A = Pr, Nd, Sm, Eu, Gd, Dy, Ho, Er, Tm and Lu, Im-3m (No. 229) (±1.2 kcal/mol per atom)

{"compound": "Pr3Ni6Si2", "a (Å)": "8.901", "A–Ni distance (Å)": "2.86", "energy of formation (kcal/mol)": "-142"}
{"compound": "Nd3Ni6Si2", "a (Å)": "8.874", "A–Ni distance (Å)": "2.85", "energy of formation (kcal/mol)": "-144"}
{"compound": "Sm3Ni6Si2", "a (Å)": "8.817", "A–Ni distance (Å)": "2.83", "energy of formation (kcal/mol)": "-151"}
{"compound": "Eu3Ni6Si2", "a (Å)": "8.855", "A–Ni distance (Å)": "2.86", "energy of formation (kcal/mol)": "-91"}
{"compound": "Gd3Ni6Si2", "a (Å)": "8.788", "A–Ni distance (Å)": "2.82", "energy of formation (kcal/mol)": "-156"}
{"compound": "Dy3Ni6Si2", "a (Å)": "8.721", "A–Ni distance (Å)": "2.80", "energy of formation (kcal/mol)": "-165"}
{"compound": "Ho3Ni6Si2", "a (Å)": "8.700", "A–Ni distance (Å)": "2.80", "energy of formation (kcal/mol)": "-168"}
{"compound": "Er3Ni6Si2", "a (Å)": "8.680", "A–Ni distance (Å)": "2.79", "energy of formation (kcal/mol)": "-170"}
{"compound": "Tm3Ni6Si2", "a (Å)": "8.662", "A–Ni distance (Å)": "2.78", "energy of formation (kcal/mol)": "-170"}
{"compound": "Lu3Ni6Si2", "a (Å)": "8.626", "A–Ni distance (Å)": "2.77", "energy of formation (kcal/mol)": "-173"}


Isostructural J3Os, J = La, Ce, Pr, Nd, Tb, Dy and Er, Pnma (No. 62)

compound,a (Å),b (Å),c (Å),volume per formula unit (Å³),J–Os distance (Å),energy of formation (kcal/mol)
La3Os,7.517,9.859,6.616,122.6,2.84,-1
Ce3Os,7.308,9.585,6.387,111.9,2.78,-10
Pr3Os,7.416,9.496,6.451,113.6,2.80,-9
Nd3Os,7.399,9.417,6.412,111.7,2.79,-11
Tb3Os,7.369,9.117,6.241,104.8,2.76,-17
Dy3Os,7.355,9.029,6.193,102.8,2.75,-20
Er3Os,7.361,8.927,6.132,100.7,2.74,-22